Relaxed crystal structure (calculated, ±0.03 eV per atom)

### Na21Zn10Ta2P15S3O72
Space group P1 (No. 1), 123 atoms in the conventional cell
Cell: a = 8.890 Å, b = 8.890 Å, c = 21.315 Å, α = 89.66 °, β = 88.96 °, γ = 60.11 °
Na: neighbours 6 to 8 O at 2.24–3.04 Å
Ta: neighbours 6 O at 1.92–1.99 Å
Zn: neighbours 4 to 6 O at 1.96–2.24 Å
P: neighbours 4 O at 1.50–1.62 Å
S: neighbours 4 O at 1.45–1.48 Å
O: neighbours 0 to 1 P at 1.50–1.62 Å, 0 to 1 Zn at 1.96–2.24 Å, 0 to 3 Na at 2.24–3.04 Å, 0 to 1 S at 1.45–1.48 Å, 0 to 1 Ta at 1.92–1.99 Å
Volume 1460.3 Å³ per formula unit, formation energy -295.11 eV per formula unit


Relaxed crystal structures (±0.05 eV/atom)

### Ni3OF5
Space group P-1 (No. 2), 18 atoms in the conventional cell
Cell: a = 5.527 Å, b = 5.530 Å, c = 7.270 Å, α = 71.91 °, β = 71.88 °, γ = 71.37 °
Ni ×1 at 0.5000 0.5000 0.5000; neighbours 2 O at 1.95 Å, 4 F at 2.01 Å
Ni ×1 at 0.5000 0.5000 0.0000; neighbours 6 F at 1.97–2.00 Å
Ni ×2 at 0.1829 0.1494 0.3327; neighbours 1 O at 1.88 Å, 5 F at 2.00 Å
Ni ×2 at 0.1772 0.1671 0.8277; neighbours 1 O at 1.91 Å, 5 F at 2.00–2.02 Å
O ×2 at 0.4741 0.8569 0.3355; neighbours 3 Ni at 1.88–1.95 Å
F ×2 at 0.1931 0.8044 0.0030; neighbours 3 Ni at 1.97–2.02 Å
F ×2 at 0.8726 0.4590 0.3329; neighbours 3 Ni at 2.00–2.02 Å
F ×2 at 0.0640 0.0683 0.6308; neighbours 3 Ni at 2.00 Å
F ×2 at 0.4011 0.3966 0.2969; neighbours 3 Ni at 2.00 Å
F ×2 at 0.7310 0.7328 0.9652; neighbours 3 Ni at 2.00 Å
Volume 97.3 Å³ per formula unit, formation energy −1.939 eV/atom

---

### MgCu2I4O12
Space group P1 (No. 1), 19 atoms in the conventional cell
Cell: a = 5.338 Å, b = 6.328 Å, c = 8.373 Å, α = 87.99 °, β = 87.35 °, γ = 87.62 °
Mg ×1 at 0.5613 0.6884 0.6357; neighbours 6 O at 1.97–2.53 Å
Cu ×1 at 0.4698 0.2624 0.4303; neighbours 3 O at 1.94–2.13 Å
Cu ×1 at 0.0551 0.0497 0.5326; neighbours 2 O at 1.92 Å
I ×1 at 0.5527 0.7342 0.2010; neighbours 3 O at 1.81 Å
I ×1 at 0.0228 0.2048 0.2009; neighbours 3 O at 1.80–1.84 Å
I ×1 at 0.0002 0.7754 0.8358; neighbours 4 O at 1.80–2.45 Å
I ×1 at 0.4925 0.2980 0.8618; neighbours 3 O at 1.79–1.83 Å
O ×1 at 0.7416 0.9353 0.7494; neighbours 1 I at 1.84 Å, 1 Mg at 2.14 Å
O ×1 at 0.1411 0.9424 0.2525; neighbours 1 I at 1.80 Å
O ×1 at 0.4795 0.3625 0.6474; neighbours 1 I at 1.83 Å, 1 Cu at 1.95 Å, 1 Mg at 2.12 Å
O ×1 at 0.6326 0.7609 0.4077; neighbours 1 I at 1.82 Å, 1 Mg at 1.97 Å
O ×1 at 0.8692 0.2470 0.3989; neighbours 1 I at 1.84 Å, 2 Cu at 1.92–2.13 Å
O ×1 at 0.3786 0.5679 0.9056; neighbours 2 I at 1.83–2.45 Å, 1 Mg at 2.53 Å
O ×1 at 0.3131 0.3382 0.2313; neighbours 1 I at 1.83 Å, 1 Cu at 1.94 Å
O ×1 at 0.2113 0.1560 0.8989; neighbours 1 I at 1.79 Å
O ×1 at 0.8143 0.5703 0.1228; neighbours 1 I at 1.82 Å
O ×1 at 0.6568 0.9803 0.1097; neighbours 1 I at 1.81 Å
O ×1 at 0.8771 0.5412 0.7577; neighbours 1 I at 1.80 Å, 1 Mg at 2.17 Å
O ×1 at 0.2177 0.8353 0.6637; neighbours 1 I at 1.85 Å, 1 Cu at 1.92 Å, 1 Mg at 2.03 Å
Volume 282.1 Å³ per formula unit, formation energy −0.628 eV/atom

---

### Ce2CuAuAl6
Space group P4mm (No. 99), 10 atoms in the conventional cell
Cell: a = 4.271 Å, c = 10.708 Å
Ce ×1 at 0.0000 0.0000 0.9994; neighbours 12 Al at 3.16–3.40 Å, 4 Cu at 3.34 Å, 1 Au at 3.95 Å, 4 Ce at 4.27 Å
Ce ×1 at 0.5000 0.5000 0.4932; neighbours 12 Al at 3.18–3.54 Å, 4 Au at 3.36 Å, 1 Cu at 3.85 Å, 4 Ce at 4.27 Å
Al ×2 at 0.5000 0.0000 0.2467; neighbours 2 Cu at 2.46 Å, 6 Al at 2.69–3.02 Å, 4 Ce at 3.39 Å
Al ×2 at 0.0000 0.5000 0.7569; neighbours 2 Au at 2.53 Å, 6 Al at 2.70–3.02 Å, 4 Ce at 3.36–3.54 Å
Al ×1 at 0.0000 0.0000 0.3993; neighbours 1 Au at 2.47 Å, 4 Al at 2.69 Å, 4 Ce at 3.18 Å
Al ×1 at 0.5000 0.5000 0.9111; neighbours 1 Cu at 2.38 Å, 4 Al at 2.70 Å, 4 Ce at 3.16 Å
Cu ×1 at 0.5000 0.5000 0.1335; neighbours 5 Al at 2.38–2.46 Å, 5 Ce at 3.34–3.85 Å
Au ×1 at 0.0000 0.0000 0.6302; neighbours 5 Al at 2.47–2.53 Å, 5 Ce at 3.36–3.95 Å
Volume 195.4 Å³ per formula unit, formation energy −0.596 eV/atom

---

### LiDyO2
Space group P2_1/c (No. 14), 16 atoms in the conventional cell
Cell: a = 6.195 Å, b = 6.097 Å, c = 6.305 Å, β = 119.60 °
Li ×4 at 0.7039 0.3419 0.4279; neighbours 3 O at 1.89–2.00 Å
Dy ×4 at 0.7683 0.8679 0.5245; neighbours 6 O at 2.21–2.34 Å
O ×4 at 0.5484 0.6062 0.2369; neighbours 2 Li at 1.96–2.00 Å, 3 Dy at 2.29–2.34 Å
O ×4 at 0.0158 0.8228 0.3536; neighbours 1 Li at 1.89 Å, 3 Dy at 2.21–2.28 Å
Volume 51.8 Å³ per formula unit, formation energy −3.196 eV/atom